## Relaxed crystal structure (computed, ±3 kJ/mol per atom)

### K2SmBr5
Space group Pnma (No. 62), 32 atoms in the conventional cell
Cell: a = 13.127 Å, b = 9.028 Å, c = 8.287 Å
K ×8 at 0.1717 0.5055 0.4409; neighbours 9 Br at 3.27–3.97 Å
Sm ×4 at 0.4942 0.2500 0.4219; neighbours 7 Br at 2.88–2.97 Å
Br ×4 at 0.3167 0.2500 0.6253; neighbours 1 Sm at 2.88 Å, 4 K at 3.36–3.43 Å
Br ×8 at 0.4241 0.5456 0.3296; neighbours 2 Sm at 2.92–2.97 Å, 3 K at 3.46–3.97 Å
Br ×4 at 0.4930 0.2500 0.0700; neighbours 1 Sm at 2.92 Å, 4 K at 3.27–3.29 Å
Br ×4 at 0.2074 0.2500 0.1610; neighbours 1 Sm at 2.88 Å, 4 K at 3.27–3.30 Å
Volume 245.5 Å³ per formula unit, formation energy -1639 kJ/mol


## Relaxed crystal structure (±0.03 eV/atom)

K2SnBr6
Space group P2_1/c (No. 14), 18 atoms in the conventional cell
Cell: a = 7.312 Å, b = 7.513 Å, c = 12.625 Å, β = 124.89 °
K ×4 at 0.7685 0.4382 0.2510
Sn ×2 at 0.5000 0.0000 0.0000
Br ×4 at 0.3224 0.5038 0.2545
Br ×4 at 0.2719 0.2157 0.4697
Br ×4 at 0.8223 0.3013 0.5360
Volume 284.4 Å³ per formula unit, formation energy -1.364 eV/atom